Relaxed crystal structures (calculated, ±1.2 kcal/mol per atom)

PdH12C2N6Cl4
Space group P4_2/n (No. 86), 100 atoms in the conventional cell, origin choice 2
Cell: a = 10.648 Å, c = 10.910 Å
H ×8 at 0.1046 0.7828 0.4451; neighbours 1 N at 1.01 Å
H ×8 at 0.0916 0.8710 0.3108; neighbours 1 N at 1.01 Å
H ×8 at 0.7977 0.9996 0.3896; neighbours 1 N at 1.01 Å
H ×8 at 0.9233 0.0091 0.2906; neighbours 1 N at 1.01 Å
H ×8 at 0.8136 0.8766 0.5650; neighbours 1 N at 1.01 Å
H ×8 at 0.9421 0.7774 0.5834; neighbours 1 N at 1.01 Å
Pd ×4 at 0.0000 0.5000 0.5000; neighbours 4 Cl at 2.30 Å
C ×8 at 0.9429 0.8815 0.4276; neighbours 3 N at 1.33 Å
N ×8 at 0.0568 0.8453 0.3933; neighbours 2 H at 1.01 Å, 1 C at 1.33 Å
N ×8 at 0.8785 0.9615 0.3580; neighbours 2 H at 1.01 Å, 1 C at 1.33 Å
N ×8 at 0.8926 0.8374 0.5304; neighbours 2 H at 1.01 Å, 1 C at 1.33 Å
Cl ×8 at 0.1479 0.4833 0.3470; neighbours 1 Pd at 2.30 Å
Cl ×8 at 0.8723 0.3619 0.3967; neighbours 1 Pd at 2.30 Å
Volume 309.2 Å³ per formula unit, formation energy -251 kcal/mol

---

PdH16C4N8S4Cl2
Space group C2/c (No. 15), 140 atoms in the conventional cell
Cell: a = 16.526 Å, b = 11.117 Å, c = 8.821 Å, β = 91.40 °
H ×8 at 0.8017 0.1393 0.8722; neighbours 1 N at 1.01 Å
H ×8 at 0.7432 0.8864 0.6464; neighbours 1 N at 1.02 Å
H ×8 at 0.7221 0.0753 0.7686; neighbours 1 N at 1.01 Å
H ×8 at 0.6613 0.3221 0.8379; neighbours 1 N at 1.01 Å
H ×8 at 0.5906 0.0069 0.9411; neighbours 1 N at 1.01 Å
H ×8 at 0.5912 0.9263 0.7704; neighbours 1 N at 1.01 Å
H ×8 at 0.5758 0.7246 0.7676; neighbours 1 N at 1.01 Å
H ×8 at 0.5706 0.6447 0.9386; neighbours 1 N at 1.01 Å
Pd ×4 at 0.5000 0.3260 0.7500; neighbours 4 S at 2.33–2.36 Å
C ×8 at 0.8272 0.9775 0.7785; neighbours 2 N at 1.32 Å, 1 S at 1.73 Å
C ×8 at 0.5802 0.8248 0.9596; neighbours 2 N at 1.32 Å, 1 S at 1.73 Å
S ×8 at 0.9251 0.9825 0.8529; neighbours 1 C at 1.73 Å, 1 Pd at 2.33 Å
S ×8 at 0.5798 0.1682 0.6558; neighbours 1 C at 1.73 Å, 1 Pd at 2.36 Å
N ×8 at 0.8011 0.8901 0.6894; neighbours 2 H at 1.01 Å, 1 C at 1.32 Å
N ×8 at 0.7788 0.0683 0.8131; neighbours 2 H at 1.01 Å, 1 C at 1.33 Å
N ×8 at 0.5884 0.9272 0.8850; neighbours 2 H at 1.01 Å, 1 C at 1.32 Å
N ×8 at 0.5732 0.7236 0.8824; neighbours 2 H at 1.01 Å, 1 C at 1.32 Å
Cl ×8 at 0.6299 0.8151 0.5463
Volume 405.0 Å³ per formula unit, formation energy -229 kcal/mol

---

PtH10C4N2Cl6
Space group P1 (No. 1), 23 atoms in the conventional cell
Cell: a = 6.928 Å, b = 7.045 Å, c = 7.885 Å, α = 82.22 °, β = 69.34 °, γ = 68.03 °
H ×1 at 0.3822 0.5496 0.0304; neighbours 1 C at 1.08 Å
H ×1 at 0.8608 0.8329 0.4411; neighbours 1 C at 1.09 Å
H ×1 at 0.0533 0.0813 0.5367; neighbours 1 C at 1.08 Å
H ×1 at 0.7762 0.4866 0.9328; neighbours 1 C at 1.09 Å
H ×1 at 0.1054 0.6151 0.0043; neighbours 1 C at 1.09 Å
H ×1 at 0.9011 0.0443 0.2979; neighbours 1 C at 1.09 Å
H ×1 at 0.2388 0.0900 0.6596; neighbours 1 C at 1.10 Å
H ×1 at 0.7463 0.2594 0.0525; neighbours 1 C at 1.09 Å
H ×1 at 0.0097 0.2895 0.9708; neighbours 1 C at 1.09 Å
H ×1 at 0.7907 0.8790 0.2393; neighbours 1 C at 1.09 Å
Pt ×1 at 0.4727 0.5233 0.5198; neighbours 6 Cl at 2.32 Å
C ×1 at 0.2070 0.6350 0.0748; neighbours 2 H at 1.08 Å, 1 N at 1.25 Å
C ×1 at 0.9050 0.8879 0.3019; neighbours 3 H at 1.09 Å, 1 N at 1.43 Å
C ×1 at 0.0729 0.1299 0.6524; neighbours 2 H at 1.08 Å, 1 N at 1.24 Å
C ×1 at 0.8552 0.3221 0.9447; neighbours 3 H at 1.09 Å, 1 N at 1.42 Å
N ×1 at 0.1217 0.7573 0.2036; neighbours 2 C at 1.25–1.43 Å
N ×1 at 0.9093 0.2291 0.7767; neighbours 2 C at 1.24–1.42 Å
Cl ×1 at 0.8463 0.4146 0.3555; neighbours 1 Pt at 2.32 Å
Cl ×1 at 0.0972 0.6423 0.6781; neighbours 1 Pt at 2.32 Å
Cl ×1 at 0.4237 0.3031 0.3576; neighbours 1 Pt at 2.32 Å
Cl ×1 at 0.5222 0.7373 0.6882; neighbours 1 Pt at 2.32 Å
Cl ×1 at 0.4161 0.7807 0.3055; neighbours 1 Pt at 2.32 Å
Cl ×1 at 0.5303 0.2656 0.7321; neighbours 1 Pt at 2.32 Å
Volume 333.9 Å³ per formula unit, formation energy -62 kcal/mol

---

PtH16C4N2Cl6
Space group Immm (No. 71), 58 atoms in the conventional cell
Cell: a = 6.938 Å, b = 9.840 Å, c = 11.161 Å
H ×8 at 0.1175 0.0000 0.3505; neighbours 1 N at 1.02 Å
H ×8 at 0.0000 0.2129 0.2813; neighbours 1 C at 1.08 Å
H ×16 at 0.1285 0.1263 0.1665; neighbours 1 C at 1.09 Å
Pt ×2 at 0.5000 0.0000 0.5000; neighbours 6 Cl at 2.32 Å
C ×8 at 0.0000 0.1255 0.2220; neighbours 3 H at 1.08 Å, 1 N at 1.48 Å
N ×4 at 0.0000 0.0000 0.2950; neighbours 2 H at 1.02 Å, 2 C at 1.48 Å
Cl ×8 at 0.2617 0.1653 0.5000; neighbours 1 Pt at 2.32 Å
Cl ×4 at 0.5000 0.0000 0.2916; neighbours 1 Pt at 2.33 Å
Volume 380.9 Å³ per formula unit, formation energy -282 kcal/mol


### PtH10C2N2Cl2
Space group P2_1/c (No. 14), 68 atoms in the conventional cell
Cell: a = 6.227 Å, b = 15.407 Å, c = 8.788 Å, β = 124.92 °
H ×4 at 0.2147 0.0125 0.8924; neighbours 1 N at 1.02 Å
H ×4 at 0.9270 0.0536 0.8000; neighbours 1 N at 1.02 Å
H ×4 at 0.6331 0.1134 0.5382; neighbours 1 N at 1.02 Å
H ×4 at 0.6094 0.0910 0.3503; neighbours 1 N at 1.02 Å
H ×4 at 0.4415 0.2340 0.3383; neighbours 1 C at 1.09 Å
H ×4 at 0.7589 0.2622 0.5353; neighbours 1 C at 1.09 Å
H ×4 at 0.7137 0.2377 0.3222; neighbours 1 C at 1.09 Å
H ×4 at 0.2005 0.1198 0.0897; neighbours 1 C at 1.09 Å
H ×4 at 0.4300 0.1436 0.0349; neighbours 1 C at 1.09 Å
H ×4 at 0.1256 0.1983 0.9175; neighbours 1 C at 1.09 Å
Pt ×4 at 0.0947 0.0958 0.6031; neighbours 2 N at 2.04 Å, 2 Cl at 2.31 Å
C ×4 at 0.6508 0.2220 0.4114; neighbours 3 H at 1.09 Å, 1 N at 1.48 Å
C ×4 at 0.2234 0.1369 0.9793; neighbours 3 H at 1.09 Å, 1 N at 1.48 Å
N ×4 at 0.1101 0.0683 0.8361; neighbours 2 H at 1.02 Å, 1 C at 1.48 Å, 1 Pt at 2.04 Å
N ×4 at 0.7095 0.1295 0.4655; neighbours 2 H at 1.02 Å, 1 C at 1.48 Å, 1 Pt at 2.04 Å
Cl ×4 at 0.0714 0.1265 0.3361; neighbours 1 Pt at 2.31 Å
Cl ×4 at 0.5344 0.0583 0.7701; neighbours 1 Pt at 2.32 Å
Volume 172.8 Å³ per formula unit, formation energy -136 kcal/mol

---

### RuH32C8N4Cl7
Space group P2_12_12 (No. 18), 104 atoms in the conventional cell
Cell: a = 9.957 Å, b = 12.352 Å, c = 8.601 Å
H ×4 at 0.5309 0.8531 0.4158; neighbours 1 C at 1.09 Å
H ×4 at 0.2589 0.8364 0.5461; neighbours 1 N at 1.03 Å
H ×4 at 0.6162 0.1783 0.3081; neighbours 1 C at 1.08 Å
H ×4 at 0.6487 0.5189 0.8993; neighbours 1 C at 1.08 Å
H ×4 at 0.3708 0.7377 0.5482; neighbours 1 N at 1.03 Å
H ×4 at 0.8975 0.5499 0.6003; neighbours 1 C at 1.08 Å
H ×4 at 0.1517 0.2567 0.9419; neighbours 1 C at 1.09 Å
H ×4 at 0.4737 0.1490 0.6919; neighbours 1 C at 1.09 Å
H ×4 at 0.7968 0.2659 0.1740; neighbours 1 C at 1.09 Å
H ×4 at 0.9366 0.8924 0.1022; neighbours 1 C at 1.08 Å
H ×4 at 0.2229 0.0937 0.1946; neighbours 1 C at 1.09 Å
H ×4 at 0.1782 0.5606 0.0485; neighbours 1 N at 1.04 Å
H ×4 at 0.1265 0.3252 0.2059; neighbours 1 C at 1.08 Å
H ×4 at 0.6748 0.4292 0.1425; neighbours 1 N at 1.03 Å
H ×4 at 0.8964 0.5492 0.3011; neighbours 1 C at 1.08 Å
H ×4 at 0.1875 0.7434 0.9678; neighbours 1 C at 1.09 Å
Ru ×2 at 0.5000 0.5000 0.4232; neighbours 6 Cl at 2.36–2.39 Å
C ×4 at 0.6607 0.4317 0.9026; neighbours 3 H at 1.08 Å, 1 N at 1.48 Å
C ×4 at 0.7511 0.7833 0.9368; neighbours 3 H at 1.09 Å, 1 N at 1.48 Å
C ×4 at 0.5814 0.1350 0.6947; neighbours 3 H at 1.08 Å, 1 N at 1.48 Å
C ×4 at 0.9230 0.6350 0.5923; neighbours 3 H at 1.08 Å, 1 N at 1.48 Å
N ×4 at 0.7714 0.9013 0.9510; neighbours 2 H at 1.03 Å, 2 C at 1.48 Å
N ×4 at 0.1398 0.3204 0.4497; neighbours 2 H at 1.03 Å, 2 C at 1.48 Å
Cl ×4 at 0.4259 0.3754 0.6128; neighbours 1 Ru at 2.36 Å
Cl ×4 at 0.5745 0.6199 0.2258; neighbours 1 Ru at 2.37 Å
Cl ×4 at 0.7840 0.9157 0.5724; neighbours 1 Ru at 2.39 Å
Cl ×2 at 0.5000 0.0000 0.0388
Volume 529.0 Å³ per formula unit, formation energy -464 kcal/mol

---

### C2H7ClN4S
Space group P2_1/c (No. 14), 60 atoms in the conventional cell
Cell: a = 6.502 Å, b = 6.603 Å, c = 14.712 Å, β = 90.57 °
H ×4 at 0.6516 0.1904 0.9122; neighbours 1 N at 1.01 Å
H ×4 at 0.9818 0.4152 0.6598; neighbours 1 N at 1.02 Å
H ×4 at 0.6134 0.7317 0.5923; neighbours 1 N at 1.01 Å
H ×4 at 0.2143 0.1766 0.5337; neighbours 1 N at 1.02 Å
H ×4 at 0.8158 0.3098 0.5384; neighbours 1 N at 1.02 Å
H ×4 at 0.9677 0.2750 0.7604; neighbours 1 N at 1.02 Å
H ×4 at 0.6478 0.6335 0.8630; neighbours 1 N at 1.01 Å
C ×4 at 0.5160 0.2403 0.5322; neighbours 3 N at 1.32–1.36 Å
C ×4 at 0.7475 0.2099 0.6672; neighbours 2 N at 1.33–1.39 Å, 1 S at 1.67 Å
S ×4 at 0.6125 0.0507 0.7320; neighbours 1 C at 1.67 Å
N ×4 at 0.6983 0.2577 0.5777; neighbours 1 H at 1.02 Å, 2 C at 1.36–1.39 Å
N ×4 at 0.9216 0.2966 0.6949; neighbours 2 H at 1.02 Å, 1 C at 1.33 Å
N ×4 at 0.5165 0.2098 0.9450; neighbours 2 H at 1.01 Å, 1 C at 1.32 Å
N ×4 at 0.6551 0.6842 0.9280; neighbours 2 H at 1.01 Å, 1 C at 1.32 Å
Cl ×4 at 0.0139 0.2269 0.9140
Volume 157.9 Å³ per formula unit, formation energy -94 kcal/mol